# Crystal structure (calculated, ±0.05 eV/atom)

### Sm2ZnTl
Space group Fm-3m (No. 225), 16 atoms in the conventional cell
Cell: a = 7.459 Å
Sm ×8 at 0.7500 0.7500 0.7500; neighbours 4 Zn at 3.23 Å, 4 Tl at 3.23 Å, 6 Sm at 3.73 Å
Tl ×4 at 0.0000 0.0000 0.0000; neighbours 8 Sm at 3.23 Å
Zn ×4 at 0.0000 0.5000 0.0000; neighbours 8 Sm at 3.23 Å
Volume 103.8 Å³ per formula unit, formation energy -0.450 eV/atom
Same arrangement of atoms: LiSr2Pt, Y2AgPb, Pm2HgGe, BeTc2Si